Relaxed crystal structure (calculated, ±3 kJ/mol per atom)

Li4V3OF11
Space group P1 (No. 1), 19 atoms in the conventional cell
Cell: a = 5.416 Å, b = 6.056 Å, c = 6.299 Å, α = 103.48 °, β = 101.09 °, γ = 97.61 °
Li ×1 at 0.8565 0.6606 0.4537; neighbours 5 F at 1.84–2.28 Å
Li ×1 at 0.6193 0.1377 0.3636; neighbours 6 F at 1.89–2.36 Å
Li ×1 at 0.3802 0.8780 0.6368; neighbours 5 F at 1.89–2.08 Å
Li ×1 at 0.1431 0.3393 0.5391; neighbours 5 F at 1.82–2.31 Å
V ×1 at 0.2994 0.6198 0.1370; neighbours 6 F at 1.96–2.05 Å, 1 O at 2.03 Å
V ×1 at 0.9912 0.9749 0.9994; neighbours 1 O at 1.86 Å, 5 F at 1.90–2.04 Å
V ×1 at 0.6979 0.3919 0.8678; neighbours 1 O at 1.94 Å, 6 F at 1.96–2.20 Å
O ×1 at 0.9405 0.6742 0.0263; neighbours 3 V at 1.86–2.03 Å
F ×1 at 0.9389 0.1134 0.2867; neighbours 2 Li at 1.88–1.90 Å, 1 V at 1.90 Å
F ×1 at 0.5682 0.4117 0.1545; neighbours 2 V at 2.04 Å, 2 Li at 2.28–2.36 Å
F ×1 at 0.3436 0.9527 0.1311; neighbours 1 Li at 1.89 Å, 2 V at 1.96–2.01 Å
F ×1 at 0.8345 0.4160 0.6059; neighbours 3 Li at 1.89–2.03 Å, 1 V at 1.96 Å
F ×1 at 0.5784 0.8016 0.4019; neighbours 3 Li at 1.84–2.09 Å, 1 V at 2.00 Å
F ×1 at 0.4192 0.2028 0.5980; neighbours 3 Li at 1.82–2.03 Å, 1 V at 2.03 Å
F ×1 at 0.1687 0.5809 0.3976; neighbours 3 Li at 1.89–2.08 Å, 1 V at 1.96 Å
F ×1 at 0.6598 0.0527 0.8722; neighbours 1 Li at 1.90 Å, 2 V at 1.98–2.04 Å
F ×1 at 0.4269 0.5900 0.8490; neighbours 2 V at 2.02–2.04 Å, 1 Li at 2.31 Å
F ×1 at 0.0580 0.8970 0.7069; neighbours 2 Li at 1.89–1.91 Å, 1 V at 1.91 Å
F ×1 at 0.0757 0.3049 0.9725; neighbours 3 V at 2.04–2.20 Å
Volume 193.7 Å³ per formula unit, formation energy -5686 kJ/mol